# Crystal structure (computed, ±0.7 kcal/mol per atom)

LiCrP2O7
Space group P1 (No. 1), 22 atoms in the conventional cell
Cell: a = 6.142 Å, b = 6.155 Å, c = 7.705 Å, α = 103.30 °, β = 97.21 °, γ = 108.10 °
Li ×1 at 0.9832 0.3082 0.9487
Li ×1 at 0.9718 0.1274 0.4902
Cr ×1 at 0.6981 0.3619 0.2319
Cr ×1 at 0.3126 0.6057 0.7780
P ×1 at 0.5632 0.8041 0.2068
P ×1 at 0.2542 0.4564 0.3273
P ×1 at 0.7514 0.5027 0.6765
P ×1 at 0.4388 0.1519 0.7999
O ×1 at 0.3844 0.7588 0.0385
O ×1 at 0.7280 0.6667 0.1874
O ×1 at 0.0237 0.4149 0.2048
O ×1 at 0.3684 0.2924 0.2313
O ×1 at 0.4179 0.7245 0.3571
O ×1 at 0.7055 0.0670 0.2984
O ×1 at 0.7821 0.5277 0.4914
O ×1 at 0.2184 0.4234 0.5124
O ×1 at 0.3026 0.8908 0.7179
O ×1 at 0.5724 0.2352 0.6472
O ×1 at 0.6453 0.6722 0.7763
O ×1 at 0.9759 0.5076 0.7890
O ×1 at 0.2691 0.2882 0.8243
O ×1 at 0.6329 0.2122 0.9646
Volume 131.6 Å³ per formula unit, formation energy -639 kcal/mol

---

# Crystal structures (±0.05 eV per atom)

### SrCaMnGaO5
Space group C2 (No. 5), 36 atoms in the conventional cell
Cell: a = 16.472 Å, b = 5.318 Å, c = 5.506 Å, β = 109.26 °
Sr ×4 at 0.6143 0.5007 0.0967; neighbours 9 O at 2.47–3.13 Å
Ca ×4 at 0.8931 0.5089 0.3698; neighbours 8 O at 2.32–3.01 Å
Mn ×2 at 0.0000 0.4972 0.0000; neighbours 6 O at 1.91–2.30 Å
Mn ×2 at 0.0000 0.9972 0.5000; neighbours 6 O at 1.91–2.26 Å
Ga ×4 at 0.7502 0.0381 0.3187; neighbours 4 O at 1.82–1.89 Å
O ×4 at 0.9915 0.2518 0.7357; neighbours 2 Mn at 1.91 Å, 2 Ca at 2.53–2.56 Å, 2 Sr at 2.59–2.68 Å
O ×4 at 0.5085 0.2441 0.2588; neighbours 2 Mn at 1.91–1.93 Å, 2 Ca at 2.49–2.51 Å, 2 Sr at 2.59–2.68 Å
O ×4 at 0.7403 0.8870 0.6159; neighbours 2 Ga at 1.88 Å, 1 Ca at 2.32 Å, 1 Sr at 2.47 Å
O ×4 at 0.6458 0.9839 0.0746; neighbours 1 Ga at 1.82 Å, 1 Mn at 2.30 Å, 1 Ca at 2.32 Å, 2 Sr at 2.63–2.81 Å
O ×4 at 0.8566 0.9533 0.3133; neighbours 1 Ga at 1.82 Å, 1 Mn at 2.26 Å, 2 Ca at 2.43–3.01 Å, 2 Sr at 2.47–3.13 Å
Volume 113.8 Å³ per formula unit, formation energy -24.45 eV per formula unit

### TiVAl2
Space group P4/mmm (No. 123), 4 atoms in the conventional cell
Cell: a = 2.742 Å, c = 8.081 Å
Ti ×1 at 0.5000 0.5000 0.0000; neighbours 8 Ti at 2.74–3.88 Å, 8 Al at 2.85 Å
Al ×2 at 0.0000 0.0000 0.2590; neighbours 4 Al at 2.74 Å, 4 V at 2.75 Å, 4 Ti at 2.85 Å
V ×1 at 0.5000 0.5000 0.5000; neighbours 4 V at 2.74 Å, 8 Al at 2.75 Å
Volume 60.7 Å³ per formula unit, formation energy -1.25 eV per formula unit